# Cu3Al2O6 polymorphs (calculated, from a machine-learned potential, ±7 meV/atom)

A) P-1, 104.6 Å³ per formula unit, energy above the lowest 0 meV/atom; a = 2.900 Å, b = 5.254 Å, c = 7.472 Å, α = 108.8 °, β = 99.3 °, γ = 97.0 °
   Al: 6 O at 1.79–2.02 Å
   Cu: 4 to 5 O at 1.91–2.43 Å
   O: 1 to 3 Al at 1.79–2.02 Å, 2 to 3 Cu at 1.91–2.43 Å

B) Cmc2_1, 117.6 Å³ per formula unit, energy above the lowest 11 meV/atom; a = 2.783 Å, b = 17.467 Å, c = 9.681 Å
   Al: 6 O at 1.78–2.03 Å
   Cu: 4 to 5 O at 1.86–2.42 Å
   O: 2 to 3 Cu at 1.86–2.42 Å, 1 to 3 Al at 1.78–2.03 Å